Crystal structure (computed, ±0.7 kcal/mol per atom)

### NaAgN2O4
Space group Fdd2 (No. 43), 64 atoms in the conventional cell
Cell: a = 7.614 Å, b = 10.913 Å, c = 10.594 Å
Na ×8 at 0.7500 0.2500 0.7360; neighbours 6 O at 2.40–2.51 Å
Ag ×8 at 0.2500 0.7500 0.2481; neighbours 1 N at 2.23 Å, 2 O at 2.40 Å
N ×8 at 0.2500 0.7500 0.9801; neighbours 2 O at 1.25 Å
N ×8 at 0.5000 0.5000 0.7086; neighbours 2 O at 1.25 Å, 1 Ag at 2.23 Å
O ×16 at 0.4657 0.5940 0.7713; neighbours 1 N at 1.25 Å, 2 Na at 2.40–2.51 Å
O ×16 at 0.7916 0.6581 0.5448; neighbours 1 N at 1.25 Å, 1 Ag at 2.40 Å, 1 Na at 2.43 Å
Volume 110.0 Å³ per formula unit, formation energy -101 kcal/mol